Relaxed crystal structures (computed, ±0.05 eV/atom)

### NaCeP2Se6
Space group P2_1/c (No. 14), 40 atoms in the conventional cell
Cell: a = 12.070 Å, b = 7.664 Å, c = 11.614 Å, β = 111.64 °
Na ×4 at 0.6412 0.3938 0.3751; neighbours 8 Se at 3.06–3.52 Å
Ce ×4 at 0.8434 0.8938 0.5882; neighbours 9 Se at 3.04–3.46 Å
P ×4 at 0.3070 0.3880 0.2529; neighbours 3 Se at 2.16–2.18 Å, 1 P at 2.22 Å
P ×4 at 0.8191 0.4012 0.7472; neighbours 3 Se at 2.17–2.20 Å, 1 P at 2.22 Å
Se ×4 at 0.3864 0.2997 0.4436; neighbours 1 P at 2.17 Å, 1 Ce at 3.04 Å, 2 Na at 3.25–3.52 Å
Se ×4 at 0.1905 0.1797 0.1470; neighbours 1 P at 2.18 Å, 1 Na at 3.06 Å, 2 Ce at 3.08–3.30 Å
Se ×4 at 0.5859 0.9998 0.3413; neighbours 1 P at 2.16 Å, 2 Na at 3.07–3.09 Å, 1 Ce at 3.46 Å
Se ×4 at 0.0510 0.4737 0.3187; neighbours 1 P at 2.20 Å, 2 Ce at 3.09–3.12 Å
Se ×4 at 0.2958 0.7932 0.3743; neighbours 1 P at 2.17 Å, 1 Ce at 3.05 Å, 2 Na at 3.08–3.34 Å
Se ×4 at 0.0926 0.8063 0.5627; neighbours 1 P at 2.19 Å, 2 Ce at 3.15–3.20 Å, 1 Na at 3.39 Å
Volume 249.6 Å³ per formula unit, formation energy -0.933 eV/atom

### NaCe5S8
Space group I-4 (No. 82), 28 atoms in the conventional cell
Cell: a = 8.563 Å, c = 8.578 Å
Na ×2 at 0.0000 0.5000 0.7500; neighbours 8 S at 2.89–3.14 Å
Ce ×8 at 0.2479 0.8703 0.8793; neighbours 8 S at 2.84–3.09 Å
Ce ×2 at 0.0000 0.0000 0.5000; neighbours 8 S at 2.87–3.03 Å
S ×8 at 0.5743 0.6738 0.2981; neighbours 5 Ce at 2.87–3.07 Å, 1 Na at 2.89 Å
S ×8 at 0.9244 0.6796 0.4397; neighbours 5 Ce at 2.84–3.09 Å, 1 Na at 3.14 Å
Volume 314.5 Å³ per formula unit, formation energy -2.371 eV/atom

### NaCeS2
Space group R-3m (No. 166), 12 atoms in the conventional cell
Cell: a = 4.140 Å, c = 19.707 Å
Na ×3 at 0.3333 0.6667 0.1667; neighbours 6 S at 2.95 Å
Ce ×3 at 0.6667 0.3333 0.3333; neighbours 6 S at 2.85 Å
S ×6 at 0.6667 0.3333 0.0788; neighbours 3 Ce at 2.85 Å, 3 Na at 2.95 Å
Volume 97.5 Å³ per formula unit, formation energy -2.102 eV/atom

### NaCe2Se3
Space group Immm (No. 71), 12 atoms in the conventional cell
Cell: a = 4.202 Å, b = 5.954 Å, c = 12.758 Å
Na ×2 at 0.5000 0.0000 0.5000; neighbours 6 Se at 2.98–3.00 Å
Ce ×4 at 0.0000 0.5000 0.6641; neighbours 6 Se at 2.97–3.01 Å
Se ×2 at 0.5000 0.5000 0.5000; neighbours 4 Ce at 2.97 Å, 2 Na at 2.98 Å
Se ×4 at 0.0000 0.0000 0.6675; neighbours 4 Ce at 2.98–3.01 Å, 2 Na at 3.00 Å
Volume 159.6 Å³ per formula unit, formation energy -2.013 eV/atom

### NaCeTl2
Space group Fm-3m (No. 225), 16 atoms in the conventional cell
Cell: a = 7.581 Å
Na ×4 at 0.5000 0.5000 0.0000; neighbours 8 Tl at 3.28 Å, 6 Ce at 3.79 Å
Ce ×4 at 0.0000 0.0000 0.5000; neighbours 8 Tl at 3.28 Å, 6 Na at 3.79 Å
Tl ×8 at 0.7500 0.7500 0.7500; neighbours 4 Ce at 3.28 Å, 4 Na at 3.28 Å
Volume 108.9 Å³ per formula unit, formation energy -0.360 eV/atom

### CeNbO4
Space group I4_1/a (No. 88), 24 atoms in the conventional cell, origin choice 2
Cell: a = 5.341 Å, c = 11.416 Å
Ce ×4 at 0.0000 0.7500 0.8750; neighbours 8 O at 2.46 Å
Nb ×4 at 0.5000 0.2500 0.8750; neighbours 4 O at 1.86 Å
O ×16 at 0.7443 0.4150 0.9622; neighbours 1 Nb at 1.86 Å, 2 Ce at 2.46 Å
Volume 81.4 Å³ per formula unit, formation energy -3.411 eV/atom

### CeNb3O9
Space group C2 (No. 5), 104 atoms in the conventional cell
Cell: a = 17.354 Å, b = 7.846 Å, c = 11.061 Å, β = 108.81 °
Ce ×2 at 0.0000 0.5100 0.0000; neighbours 12 O at 2.47–2.98 Å
Ce ×2 at 0.5000 0.5081 0.0000; neighbours 12 O at 2.45–3.07 Å
Ce ×4 at 0.8341 0.4830 0.6686; neighbours 12 O at 2.44–3.21 Å
Nb ×4 at 0.6641 0.7322 0.5726; neighbours 6 O at 1.84–2.11 Å
Nb ×4 at 0.8256 0.2393 0.9058; neighbours 6 O at 1.84–2.14 Å
Nb ×4 at 0.9924 0.7609 0.2466; neighbours 6 O at 1.87–2.09 Å
Nb ×4 at 0.5114 0.7553 0.7486; neighbours 6 O at 1.82–2.19 Å
Nb ×4 at 0.6777 0.2506 0.0911; neighbours 6 O at 1.85–2.13 Å
Nb ×4 at 0.8435 0.7335 0.4274; neighbours 6 O at 1.84–2.10 Å
O ×4 at 0.5984 0.7658 0.6909; neighbours 2 Nb at 1.82–2.01 Å
O ×4 at 0.7642 0.2577 0.0277; neighbours 2 Nb at 1.85–1.98 Å
O ×4 at 0.9323 0.7495 0.3630; neighbours 2 Nb at 1.90 Å
O ×4 at 0.9057 0.2485 0.8161; neighbours 2 Nb at 1.95–2.19 Å, 3 Ce at 2.51–2.98 Å
O ×4 at 0.5648 0.2607 0.1283; neighbours 2 Nb at 2.09–2.13 Å, 3 Ce at 2.45–3.21 Å
O ×4 at 0.7375 0.7567 0.4750; neighbours 2 Nb at 1.93–2.08 Å, 2 Ce at 2.44–3.11 Å
O ×4 at 0.6735 0.4988 0.5846; neighbours 2 Nb at 1.84–2.10 Å, 1 Ce at 2.64 Å
O ×4 at 0.8446 0.9996 0.9313; neighbours 2 Nb at 1.91–1.99 Å, 1 Ce at 2.56 Å
O ×4 at 0.5140 0.0006 0.2381; neighbours 2 Nb at 1.99–2.08 Å, 2 Ce at 2.51–2.57 Å
O ×4 at 0.9942 0.0045 0.2301; neighbours 2 Nb at 1.92–1.99 Å, 1 Ce at 2.58 Å
O ×4 at 0.6686 0.0013 0.5688; neighbours 2 Nb at 1.84–2.11 Å, 1 Ce at 2.61 Å
O ×4 at 0.8436 0.5031 0.9027; neighbours 2 Nb at 1.98–2.10 Å, 2 Ce at 2.55–2.58 Å
O ×4 at 0.9347 0.2613 0.0660; neighbours 2 Nb at 1.96–2.14 Å, 2 Ce at 2.48–2.51 Å
O ×4 at 0.7674 0.7405 0.7325; neighbours 2 Nb at 1.88–2.07 Å, 1 Ce at 2.54 Å
O ×4 at 0.5998 0.2403 0.3941; neighbours 2 Nb at 1.90–2.05 Å, 1 Ce at 2.53 Å
O ×4 at 0.9083 0.7290 0.0929; neighbours 2 Nb at 1.87–2.11 Å, 2 Ce at 2.76–3.07 Å
O ×4 at 0.7406 0.2585 0.7555; neighbours 2 Nb at 1.84–2.09 Å, 1 Ce at 2.77 Å
O ×4 at 0.5747 0.7597 0.4195; neighbours 2 Nb at 1.90–1.97 Å, 1 Ce at 2.74 Å
Volume 178.2 Å³ per formula unit, formation energy -3.077 eV/atom

### CeNbO2
Space group I-4m2 (No. 119), 32 atoms in the conventional cell
Cell: a = 6.217 Å, c = 12.091 Å
Ce ×8 at 0.7543 0.5000 0.3799; neighbours 6 O at 2.39–2.54 Å
Nb ×8 at 0.2251 0.0000 0.4045; neighbours 4 O at 2.16–2.19 Å, 1 Nb at 2.80 Å
O ×8 at 0.5000 0.2134 0.4106; neighbours 2 Nb at 2.16 Å, 3 Ce at 2.41–2.54 Å
O ×8 at 0.7900 0.0000 0.6834; neighbours 2 Nb at 2.19 Å, 3 Ce at 2.39–2.48 Å
Volume 58.4 Å³ per formula unit, formation energy -2.418 eV/atom

Relaxed crystal structures (±1.2 kcal/mol per atom)

### Sr2CeNbO6
Space group Pn-3 (No. 201), 40 atoms in the conventional cell, origin choice 2
Cell: a = 8.417 Å
Sr ×2 at 0.2500 0.2500 0.2500
Sr ×6 at 0.7500 0.7500 0.2500
Ce ×4 at 0.5000 0.5000 0.5000
Nb ×4 at 0.0000 0.0000 0.0000
O ×24 at 0.9632 0.0454 0.2293
Volume 149.1 Å³ per formula unit, formation energy -762 kcal/mol
Same arrangement of atoms: Sr2YBiO6, Sr2LaSbO6, Sr2TbBiO6, Sr2PrSbO6

### Sr2CeNbO6
Space group Fm-3m (No. 225), 40 atoms in the conventional cell
Cell: a = 8.510 Å
Sr ×8 at 0.7500 0.7500 0.2500
Ce ×4 at 0.0000 0.0000 0.0000
Nb ×4 at 0.5000 0.5000 0.5000
O ×24 at 0.2682 0.0000 0.0000
Volume 154.1 Å³ per formula unit, formation energy -741 kcal/mol
Same arrangement of atoms: Cs2AuSbCl6, K2CuSbF6, K2CuPrBr6, Rb2LiHoCl6

### CeNd3
Space group Pm-3m (No. 221), 4 atoms in the conventional cell
Cell: a = 5.088 Å
Ce ×1 at 0.0000 0.0000 0.0000
Nd ×3 at 0.0000 0.5000 0.5000
Volume 131.7 Å³ per formula unit, formation energy 3 kcal/mol
Same arrangement of atoms: LaBi3, TbRu3, GdIr3, LaNp3

### Ce2Nd2O7
Space group P1 (No. 1), 44 atoms in the conventional cell
Cell: a = 9.427 Å, b = 9.433 Å, c = 9.506 Å, α = 109.95 °, β = 109.18 °, γ = 108.93 °
Ce ×1 at 0.7448 0.7432 0.9946
Ce ×1 at 0.2450 0.4984 0.7708
Ce ×1 at 0.9987 0.0023 0.4962
Ce ×1 at 0.7546 0.5038 0.2488
Ce ×1 at 0.2454 0.2486 0.0047
Ce ×1 at 0.4997 0.9991 0.9959
Ce ×1 at 0.0008 0.7459 0.7479
Ce ×1 at 0.2305 0.9810 0.2290
Nd ×1 at 0.7675 0.9957 0.7618
Nd ×1 at 0.9852 0.2295 0.2272
Nd ×1 at 0.5201 0.4862 0.4955
Nd ×1 at 0.0205 0.5160 0.0262
Nd ×1 at 0.4797 0.2528 0.7704
Nd ×1 at 0.2369 0.7756 0.5030
Nd ×1 at 0.7776 0.2503 0.4804
Nd ×1 at 0.5074 0.7622 0.2444
O ×1 at 0.5109 0.0076 0.7485
O ×1 at 0.4738 0.4872 0.7281
O ×1 at 0.2599 0.2440 0.2606
O ×1 at 0.2547 0.0258 0.4955
O ×1 at 0.9958 0.7524 0.9934
O ×1 at 0.0107 0.5064 0.2750
O ×1 at 0.9860 0.9811 0.2397
O ×1 at 0.2493 0.9829 0.9885
O ×1 at 0.9925 0.7622 0.4993
O ×1 at 0.4958 0.7586 0.0005
O ×1 at 0.2322 0.2424 0.7565
O ×1 at 0.7483 0.4854 0.9898
O ×1 at 0.7496 0.7403 0.2363
O ×1 at 0.4919 0.2593 0.0156
O ×1 at 0.0316 0.2694 0.5003
O ×1 at 0.7422 0.9801 0.9921
O ×1 at 0.0128 0.9950 0.7629
O ×1 at 0.2387 0.7226 0.7281
O ×1 at 0.9952 0.2483 0.9890
O ×1 at 0.9924 0.4841 0.7564
O ×1 at 0.7393 0.2368 0.2247
O ×1 at 0.7607 0.0079 0.5125
O ×1 at 0.7421 0.7385 0.7344
O ×1 at 0.5079 0.5301 0.2813
O ×1 at 0.2617 0.4996 0.0065
O ×1 at 0.4956 0.0345 0.2724
O ×1 at 0.7563 0.4897 0.4936
O ×1 at 0.2628 0.7605 0.2643
Volume 163.4 Å³ per formula unit, formation energy -941 kcal/mol

### Ce3Nd2O9
Space group I-4m2 (No. 119), 28 atoms in the conventional cell
Cell: a = 3.841 Å, c = 27.378 Å
Ce ×4 at 0.5000 0.5000 0.4019
Ce ×2 at 0.0000 0.0000 0.5000
Nd ×4 at 0.0000 0.0000 0.6934
O ×4 at 0.5000 0.0000 0.3573
O ×4 at 0.0000 0.5000 0.4470
O ×4 at 0.5000 0.0000 0.6531
O ×2 at 0.5000 0.0000 0.2500
O ×4 at 0.5000 0.0000 0.4546
Volume 201.9 Å³ per formula unit, formation energy -1207 kcal/mol

### CeNd4Zr3O14
Space group R-3m (No. 166), 66 atoms in the conventional cell
Cell: a = 7.610 Å, c = 18.398 Å
Ce ×3 at 0.3333 0.6667 0.6667
Nd ×3 at 0.0000 0.0000 0.5000
Nd ×9 at 0.3333 0.1667 0.6667
Zr ×9 at 0.0000 0.5000 0.5000
O ×6 at 0.0000 0.0000 0.6238
O ×18 at 0.3891 0.1946 0.5234
O ×18 at 0.6350 0.8175 0.7197
Volume 307.6 Å³ per formula unit, formation energy -1929 kcal/mol
Same arrangement of atoms: Y4TiSn3O14, Nd4Zr3TiO14, Y4Ti3SnO14

### CeNd2S4
Space group I-42d (No. 122), 28 atoms in the conventional cell
Cell: a = 8.484 Å, c = 8.497 Å
Ce ×4 at 0.5000 0.0000 0.7500
Nd ×8 at 0.8767 0.2500 0.6250
S ×16 at 0.0756 0.6743 0.9492
Volume 152.9 Å³ per formula unit, formation energy -391 kcal/mol
Same arrangement of atoms: SrNd2Se4, La2EuS4, MgLu2Se4, YbNd2S4

### Ce5Nd5Si6
Space group Cm (No. 8), 32 atoms in the conventional cell
Cell: a = 10.999 Å, b = 10.987 Å, c = 8.735 Å, β = 128.91 °
Ce ×4 at 0.2521 0.2507 0.0037
Ce ×4 at 0.1479 0.3227 0.2962
Ce ×2 at 0.4705 0.5000 0.2963
Nd ×2 at 0.3226 0.0000 0.2938
Nd ×4 at 0.3521 0.1775 0.7041
Nd ×2 at 0.0297 0.0000 0.7037
Nd ×2 at 0.1761 0.5000 0.7057
Si ×4 at 0.9994 0.1147 0.9973
Si ×2 at 0.1126 0.5000 0.9970
Si ×2 at 0.3832 0.0000 0.9971
Si ×4 at 0.5008 0.2488 0.5018
Volume 410.7 Å³ per formula unit, formation energy -244 kcal/mol